## Crystal structure (calculated, ±0.03 eV per atom)

Kr3As2F16
Space group P2_1/c (No. 14), 84 atoms in the conventional cell
Cell: a = 6.153 Å, b = 24.363 Å, c = 8.832 Å, β = 90.88 °
As ×4 at 0.7371 0.5290 0.2271; neighbours 6 F at 1.69–1.87 Å
As ×4 at 0.7732 0.3199 0.4876; neighbours 6 F at 1.72 Å
Kr ×4 at 0.3049 0.2214 0.2967; neighbours 2 F at 1.79–2.04 Å
Kr ×4 at 0.7372 0.5710 0.6048; neighbours 2 F at 1.77–2.10 Å
Kr ×4 at 0.7021 0.3696 0.9881; neighbours 2 F at 1.79–2.05 Å
F ×4 at 0.7500 0.2507 0.9879; neighbours 1 As at 1.73 Å
F ×4 at 0.9667 0.1038 0.5325; neighbours 1 Kr at 1.79 Å
F ×4 at 0.9993 0.9898 0.6970; neighbours 1 As at 1.70 Å
F ×4 at 0.7358 0.1804 0.7938; neighbours 1 As at 1.72 Å
F ×4 at 0.6942 0.8830 0.2570; neighbours 1 Kr at 1.77 Å
F ×4 at 0.7913 0.5139 0.4314; neighbours 1 As at 1.87 Å, 1 Kr at 2.10 Å
F ×4 at 0.8067 0.3190 0.6821; neighbours 1 As at 1.73 Å
F ×4 at 0.8197 0.5944 0.2672; neighbours 1 As at 1.71 Å
F ×4 at 0.2172 0.2261 0.6672; neighbours 1 Kr at 1.79 Å
F ×4 at 0.6593 0.4617 0.2138; neighbours 1 As at 1.71 Å
F ×4 at 0.4950 0.3249 0.5096; neighbours 1 As at 1.73 Å
F ×4 at 0.0501 0.3144 0.4666; neighbours 1 As at 1.72 Å
F ×4 at 0.7934 0.3902 0.4859; neighbours 1 As at 1.72 Å
F ×4 at 0.4795 0.5460 0.2811; neighbours 1 As at 1.71 Å
F ×4 at 0.6823 0.5421 0.0423; neighbours 1 As at 1.69 Å
F ×4 at 0.3963 0.3388 0.9457; neighbours 2 Kr at 2.04 Å
Volume 330.9 Å³ per formula unit, formation energy −26.81 eV per formula unit


## Crystal structures (±0.9 kcal/mol per atom)

Zn2CuIrO6
Space group P2_1/c (No. 14), 20 atoms in the conventional cell
Cell: a = 4.862 Å, b = 4.985 Å, c = 9.755 Å, β = 118.85 °
Zn ×4 at 0.7895 0.4537 0.2617; neighbours 5 O at 1.99–2.15 Å
Cu ×2 at 0.0000 0.0000 0.5000; neighbours 4 O at 1.82–1.94 Å
Ir ×2 at 0.5000 0.0000 0.0000; neighbours 6 O at 1.90–2.02 Å
O ×4 at 0.4569 0.8952 0.8031; neighbours 1 Ir at 1.90 Å, 2 Zn at 1.99–2.03 Å
O ×4 at 0.1197 0.6951 0.4402; neighbours 1 Cu at 1.82 Å, 1 Ir at 1.91 Å, 1 Zn at 2.09 Å
O ×4 at 0.8112 0.7001 0.1033; neighbours 1 Cu at 1.94 Å, 2 Zn at 2.02–2.15 Å, 1 Ir at 2.02 Å
Volume 103.5 Å³ per formula unit, formation energy -241 kcal/mol

PuInO3
Space group Amm2 (No. 38), 10 atoms in the conventional cell
Cell: a = 3.740 Å, b = 4.160 Å, c = 11.043 Å
Pu ×2 at 0.0000 0.5000 0.6605; neighbours 6 O at 2.32–2.42 Å
In ×2 at 0.5000 0.0000 0.4676; neighbours 5 O at 2.02–2.17 Å
O ×2 at 0.0000 0.0000 0.5634; neighbours 2 In at 2.15 Å, 2 Pu at 2.34 Å
O ×2 at 0.5000 0.5000 0.5221; neighbours 2 In at 2.17 Å, 2 Pu at 2.42 Å
O ×2 at 0.5000 0.0000 0.2846; neighbours 1 In at 2.02 Å, 2 Pu at 2.32 Å
Volume 85.9 Å³ per formula unit, formation energy -297 kcal/mol

W3O10
Space group P1 (No. 1), 13 atoms in the conventional cell
Cell: a = 5.268 Å, b = 5.379 Å, c = 7.204 Å, α = 110.76 °, β = 110.56 °, γ = 92.52 °
W ×1 at 0.0641 0.0090 0.5281; neighbours 6 O at 1.76–2.14 Å
W ×1 at 0.5354 0.4818 0.4705; neighbours 6 O at 1.76–2.14 Å
W ×1 at 0.9181 0.0261 0.9992; neighbours 6 O at 1.69–2.53 Å
O ×1 at 0.7130 0.7172 0.4135; neighbours 2 W at 1.78–2.08 Å
O ×1 at 0.3068 0.2943 0.5845; neighbours 2 W at 1.78–2.08 Å
O ×1 at 0.0354 0.1043 0.7899; neighbours 2 W at 1.83–1.98 Å
O ×1 at 0.9608 0.9099 0.2179; neighbours 2 W at 1.84–1.96 Å
O ×1 at 0.7423 0.6922 0.7807; neighbours 2 W at 1.84–1.96 Å
O ×1 at 0.2449 0.3125 0.2085; neighbours 2 W at 1.83–1.98 Å
O ×1 at 0.2740 0.7648 0.5379; neighbours 2 W at 1.76–2.14 Å
O ×1 at 0.7441 0.2353 0.4611; neighbours 2 W at 1.76–2.14 Å
O ×1 at 0.3072 0.7653 0.9982; neighbours 1 W at 2.53 Å
O ×1 at 0.6582 0.2009 0.9987; neighbours 1 W at 1.69 Å
Volume 175.4 Å³ per formula unit, formation energy -543 kcal/mol